# Relaxed crystal structures (computed, ±1.2 kcal/mol per atom)

### Sc2Te
Space group Pnma (No. 62), 36 atoms in the conventional cell
Cell: a = 20.109 Å, b = 3.885 Å, c = 10.680 Å
Sc ×4 at 0.4886 0.2500 0.3925
Sc ×4 at 0.6390 0.2500 0.5701
Sc ×4 at 0.5325 0.2500 0.8825
Sc ×4 at 0.1077 0.7500 0.1567
Sc ×4 at 0.1616 0.7500 0.4649
Sc ×4 at 0.2287 0.2500 0.2467
Te ×4 at 0.7371 0.7500 0.4693
Te ×4 at 0.6262 0.7500 0.7776
Te ×4 at 0.5737 0.2500 0.1471
Volume 69.5 Å³ per formula unit, formation energy -64 kcal/mol

### Sc2VTl
Space group P4/mmm (No. 123), 4 atoms in the conventional cell
Cell: a = 4.550 Å, c = 3.980 Å
Sc ×2 at 0.0000 0.5000 0.5000
Tl ×1 at 0.0000 0.0000 0.0000
V ×1 at 0.5000 0.5000 0.0000
Volume 82.4 Å³ per formula unit, formation energy -8 kcal/mol

* * *

ScWTl2
Space group Fm-3m (No. 225), 16 atoms in the conventional cell
Cell: a = 6.857 Å
Sc ×4 at 0.0000 0.5000 0.0000; neighbours 8 Tl at 2.97 Å, 6 W at 3.43 Å
Tl ×8 at 0.7500 0.7500 0.2500; neighbours 4 Sc at 2.97 Å, 4 W at 2.97 Å, 6 Tl at 3.43 Å
W ×4 at 0.0000 0.0000 0.0000; neighbours 8 Tl at 2.97 Å, 6 Sc at 3.43 Å
Volume 80.6 Å³ per formula unit, formation energy 41 kcal/mol
Same arrangement of atoms: Pd2CdIn, TaTc2Ga, Dy2IrPd, Zr2TiAl

YScTl2
Space group I4/mmm (No. 139), 8 atoms in the conventional cell
Cell: a = 4.815 Å, c = 8.315 Å
Y ×2 at 0.5000 0.5000 0.5000; neighbours 8 Tl at 3.18 Å, 6 Sc at 3.40–4.16 Å
Sc ×2 at 0.5000 0.5000 0.0000; neighbours 8 Tl at 3.18 Å, 6 Y at 3.40–4.16 Å
Tl ×4 at 0.5000 0.0000 0.2500; neighbours 4 Sc at 3.18 Å, 4 Y at 3.18 Å, 4 Tl at 3.40 Å
Volume 96.4 Å³ per formula unit, formation energy −43 kcal/mol
Same arrangement of atoms: MgRh2Bi, TiRh2Sn, RhCuZn2

Sc2ZnTl
Space group P4/mmm (No. 123), 4 atoms in the conventional cell
Cell: a = 4.765 Å, c = 3.625 Å
Sc ×2 at 0.5000 0.0000 0.5000; neighbours 4 Tl at 2.99 Å, 4 Zn at 2.99 Å, 6 Sc at 3.37–3.62 Å
Tl ×1 at 0.5000 0.5000 0.0000; neighbours 8 Sc at 2.99 Å, 2 Tl at 3.62 Å
Zn ×1 at 0.0000 0.0000 0.0000; neighbours 8 Sc at 2.99 Å
Volume 82.3 Å³ per formula unit, formation energy −35 kcal/mol
Same arrangement of atoms: Ca2PdAg